## Crystal structures (calculated, ±1.2 kcal/mol per atom)

LiGdTl2
Space group Fm-3m (No. 225), 16 atoms in the conventional cell
Cell: a = 7.260 Å
Li ×4 at 0.5000 0.0000 0.5000; neighbours 8 Tl at 3.14 Å, 6 Gd at 3.63 Å
Gd ×4 at 0.5000 0.5000 0.5000; neighbours 8 Tl at 3.14 Å, 6 Li at 3.63 Å
Tl ×8 at 0.7500 0.7500 0.2500; neighbours 4 Gd at 3.14 Å, 4 Li at 3.14 Å
Volume 95.7 Å³ per formula unit, formation energy -37 kcal/mol

Na2BeO2
Space group P2_1/c (No. 14), 40 atoms in the conventional cell
Cell: a = 7.829 Å, b = 5.268 Å, c = 12.781 Å, β = 118.36 °
Na ×4 at 0.5731 0.4472 0.6254; neighbours 7 O at 2.39–2.95 Å
Na ×4 at 0.1464 0.1679 0.9658; neighbours 4 O at 2.22–2.39 Å
Na ×4 at 0.9186 0.3845 0.1675; neighbours 4 O at 2.25–2.38 Å
Na ×4 at 0.6745 0.9429 0.7645; neighbours 5 O at 2.23–2.92 Å
Be ×4 at 0.7612 0.3816 0.8773; neighbours 3 O at 1.52–1.57 Å
Be ×4 at 0.5903 0.4576 0.9612; neighbours 4 O at 1.63–1.69 Å
O ×4 at 0.2521 0.7737 0.0218; neighbours 2 Be at 1.57–1.67 Å, 5 Na at 2.22–2.95 Å
O ×4 at 0.3728 0.1154 0.6416; neighbours 2 Be at 1.56–1.69 Å, 5 Na at 2.23–2.94 Å
O ×4 at 0.8624 0.3066 0.8061; neighbours 1 Be at 1.52 Å, 5 Na at 2.25–2.46 Å
O ×4 at 0.3695 0.1342 0.4233; neighbours 2 Be at 1.63 Å, 5 Na at 2.29–2.83 Å
Volume 58.0 Å³ per formula unit, formation energy -252 kcal/mol

LiCuPO4
Space group P2_1/c (No. 14), 84 atoms in the conventional cell
Cell: a = 7.958 Å, b = 7.449 Å, c = 16.947 Å, β = 112.53 °
Li ×4 at 0.1253 0.7389 0.5902; neighbours 4 O at 1.91–2.14 Å
Li ×4 at 0.8878 0.7208 0.2267; neighbours 5 O at 1.86–2.45 Å
Li ×4 at 0.5590 0.7855 0.9136; neighbours 4 O at 1.83–1.98 Å
Cu ×4 at 0.7457 0.5529 0.0515; neighbours 4 O at 1.91–2.12 Å
Cu ×4 at 0.1877 0.5653 0.4080; neighbours 4 O at 1.87–2.07 Å
Cu ×4 at 0.4378 0.1932 0.7680; neighbours 4 O at 1.84–2.19 Å
P ×4 at 0.1025 0.1504 0.5936; neighbours 4 O at 1.53 Å
P ×4 at 0.7762 0.3468 0.2214; neighbours 4 O at 1.51–1.55 Å
P ×4 at 0.5296 0.1752 0.9314; neighbours 4 O at 1.53–1.57 Å
O ×4 at 0.9915 0.0301 0.4083; neighbours 1 P at 1.53 Å, 1 Cu at 1.94 Å, 1 Li at 1.96 Å
O ×4 at 0.6600 0.8922 0.1331; neighbours 1 P at 1.57 Å, 2 Cu at 2.07–2.19 Å, 1 Li at 2.29 Å
O ×4 at 0.0412 0.7076 0.4551; neighbours 1 P at 1.54 Å, 1 Cu at 1.96 Å, 1 Li at 2.14 Å
O ×4 at 0.4173 0.7265 0.7962; neighbours 1 P at 1.55 Å, 1 Cu at 1.88 Å, 1 Li at 1.92 Å
O ×4 at 0.5088 0.3128 0.9942; neighbours 1 P at 1.53 Å, 1 Li at 1.98 Å, 1 Cu at 2.12 Å
O ×4 at 0.7518 0.5176 0.1657; neighbours 1 P at 1.55 Å, 1 Li at 1.92 Å, 1 Cu at 1.94 Å
O ×4 at 0.8916 0.3869 0.3140; neighbours 1 P at 1.51 Å, 2 Li at 1.92–2.45 Å
O ×4 at 0.2044 0.2081 0.6867; neighbours 1 P at 1.53 Å, 1 Cu at 1.84 Å, 1 Li at 1.95 Å
O ×4 at 0.6459 0.0129 0.9763; neighbours 1 P at 1.53 Å, 1 Cu at 1.94 Å, 1 Li at 1.98 Å
O ×4 at 0.2454 0.1333 0.5539; neighbours 1 P at 1.53 Å, 1 Li at 1.83 Å, 1 Cu at 1.91 Å
O ×4 at 0.6169 0.2597 0.8738; neighbours 1 P at 1.53 Å, 1 Cu at 1.88 Å, 1 Li at 1.91 Å
O ×4 at 0.8754 0.2001 0.1926; neighbours 1 P at 1.53 Å, 1 Li at 1.86 Å, 1 Cu at 1.87 Å
Volume 77.3 Å³ per formula unit, formation energy -338 kcal/mol

CsK2
Space group P1 (No. 1), 12 atoms in the conventional cell
Cell: a = 8.939 Å, b = 8.940 Å, c = 14.583 Å, α = 89.98 °, β = 89.99 °, γ = 60.01 °
Cs ×1 at 0.3343 0.3327 0.5638; neighbours 12 K at 5.22–5.25 Å, 4 Cs at 5.45–5.49 Å
Cs ×1 at 0.6658 0.6676 0.0631; neighbours 12 K at 5.23–5.26 Å, 4 Cs at 5.45–5.49 Å
Cs ×1 at 0.6673 0.6659 0.4369; neighbours 12 K at 5.22–5.25 Å, 4 Cs at 5.45–5.49 Å
Cs ×1 at 0.3341 0.3339 0.9376; neighbours 12 K at 5.21–5.25 Å, 4 Cs at 5.45–5.49 Å
K ×1 at 0.1688 0.6618 0.2500; neighbours 6 K at 4.40–4.54 Å, 6 Cs at 5.22–5.24 Å
K ×1 at 0.8310 0.8305 0.7496; neighbours 6 K at 4.40–4.54 Å, 6 Cs at 5.22–5.25 Å
K ×1 at 0.3376 0.8315 0.7499; neighbours 6 K at 4.41–4.53 Å, 6 Cs at 5.23–5.25 Å
K ×1 at 0.6613 0.1694 0.2498; neighbours 6 K at 4.40–4.54 Å, 6 Cs at 5.21–5.24 Å
K ×1 at 0.0002 0.9995 0.9994; neighbours 6 K at 4.48–4.50 Å, 6 Cs at 5.23–5.26 Å
K ×1 at 0.0003 0.9996 0.4998; neighbours 6 K at 4.49 Å, 6 Cs at 5.24 Å
K ×1 at 0.8307 0.3380 0.7501; neighbours 6 K at 4.40–4.54 Å, 6 Cs at 5.22–5.25 Å
K ×1 at 0.1685 0.1695 0.2498; neighbours 6 K at 4.40–4.54 Å, 6 Cs at 5.22–5.25 Å
Volume 252.3 Å³ per formula unit, formation energy 0 kcal/mol

RbPt4Si4
Space group I4/m (No. 87), 18 atoms in the conventional cell
Cell: a = 8.425 Å, c = 4.560 Å
Rb ×2 at 0.5000 0.5000 0.5000; neighbours 12 Pt at 3.19–3.79 Å, 12 Si at 3.41–4.07 Å, 2 Rb at 4.56 Å
Si ×8 at 0.3882 0.8840 0.0000; neighbours 5 Pt at 2.40–2.56 Å, 3 Rb at 3.41–4.07 Å
Pt ×8 at 0.6823 0.1675 0.5000; neighbours 5 Si at 2.40–2.56 Å, 2 Pt at 2.90 Å, 3 Rb at 3.19–3.79 Å
Volume 161.8 Å³ per formula unit, formation energy -124 kcal/mol

Cs2CeCl6
Space group P-3m1 (No. 164), 9 atoms in the conventional cell
Cell: a = 7.377 Å, c = 5.946 Å
Cs ×2 at 0.3333 0.6667 0.7633; neighbours 12 Cl at 3.61–3.69 Å
Ce ×1 at 0.0000 0.0000 0.5000; neighbours 6 Cl at 2.60 Å
Cl ×6 at 0.1694 0.3389 0.2580; neighbours 1 Ce at 2.60 Å, 4 Cs at 3.61–3.69 Å
Volume 280.3 Å³ per formula unit, formation energy -488 kcal/mol

Ho2Zr2O7
Space group P2_1 (No. 4), 44 atoms in the conventional cell
Cell: a = 7.770 Å, b = 5.466 Å, c = 13.569 Å, β = 98.54 °
Ho ×2 at 0.1367 0.8265 0.5603; neighbours 7 O at 2.20–2.64 Å
Ho ×2 at 0.2385 0.2767 0.9272; neighbours 8 O at 2.21–2.89 Å
Ho ×2 at 0.2870 0.7428 0.1338; neighbours 8 O at 2.25–2.60 Å
Ho ×2 at 0.3614 0.2651 0.3951; neighbours 8 O at 2.29–2.83 Å
Zr ×2 at 0.0745 0.7655 0.3199; neighbours 6 O at 2.00–2.15 Å
Zr ×2 at 0.0268 0.2617 0.1188; neighbours 6 O at 1.98–2.26 Å
Zr ×2 at 0.4104 0.2772 0.6722; neighbours 6 O at 1.96–2.22 Å
Zr ×2 at 0.4673 0.7634 0.8736; neighbours 6 O at 1.98–2.39 Å
O ×2 at 0.0775 0.0521 0.4165; neighbours 1 Zr at 2.04 Å, 3 Ho at 2.30–2.55 Å
O ×2 at 0.9954 0.9194 0.1745; neighbours 2 Zr at 2.05–2.15 Å, 2 Ho at 2.25–2.60 Å
O ×2 at 0.1697 0.1347 0.6749; neighbours 2 Zr at 2.03 Å, 1 Ho at 2.28 Å
O ×2 at 0.2223 0.8818 0.8839; neighbours 2 Zr at 2.04 Å, 1 Ho at 2.24 Å
O ×2 at 0.1538 0.5446 0.4354; neighbours 1 Zr at 2.00 Å, 3 Ho at 2.31–2.56 Å
O ×2 at 0.0731 0.5522 0.0219; neighbours 2 Zr at 2.13–2.26 Å, 3 Ho at 2.32–2.89 Å
O ×2 at 0.1392 0.4642 0.2308; neighbours 2 Zr at 1.98–2.15 Å, 2 Ho at 2.41–2.83 Å
O ×2 at 0.3658 0.6137 0.6248; neighbours 1 Zr at 1.96 Å, 2 Ho at 2.20–2.33 Å
O ×2 at 0.4166 0.4129 0.8267; neighbours 2 Zr at 2.04–2.22 Å, 2 Ho at 2.21–2.47 Å
O ×2 at 0.2718 0.1368 0.0853; neighbours 2 Zr at 2.13 Å, 2 Ho at 2.25 Å
O ×2 at 0.3231 0.9032 0.2975; neighbours 2 Zr at 2.14–2.16 Å, 2 Ho at 2.36 Å
O ×2 at 0.4233 0.0772 0.5467; neighbours 1 Zr at 2.04 Å, 3 Ho at 2.29–2.64 Å
O ×2 at 0.5577 0.0478 0.9763; neighbours 2 Zr at 2.14–2.39 Å, 3 Ho at 2.32–2.77 Å
O ×2 at 0.5261 0.9729 0.7647; neighbours 2 Zr at 1.98–2.19 Å, 2 Ho at 2.36–2.70 Å
Volume 142.5 Å³ per formula unit, formation energy -969 kcal/mol

Fe3NiSi
Space group P2_13 (No. 198), 20 atoms in the conventional cell
Cell: a = 6.116 Å
Fe ×12 at 0.1230 0.2064 0.4540; neighbours 3 Si at 2.48–2.62 Å, 3 Ni at 2.51–2.59 Å, 8 Fe at 2.54–3.15 Å
Si ×4 at 0.0649 0.0649 0.0649; neighbours 3 Ni at 2.28 Å, 9 Fe at 2.48–2.62 Å
Ni ×4 at 0.6847 0.6847 0.6847; neighbours 3 Si at 2.28 Å, 9 Fe at 2.51–2.59 Å
Volume 57.2 Å³ per formula unit, formation energy -25 kcal/mol